Crystal structures (computed, ±0.05 eV per atom)

### ScS
Space group Fm-3m (No. 225), 8 atoms in the conventional cell
Cell: a = 5.174 Å
Sc ×4 at 0.0000 0.0000 0.5000; neighbours 6 S at 2.59 Å
S ×4 at 0.5000 0.5000 0.0000; neighbours 6 Sc at 2.59 Å
Volume 34.6 Å³ per formula unit, formation energy -4.17 eV per formula unit

---

### MgGa4TiO8
Space group Cm (No. 8), 28 atoms in the conventional cell
Cell: a = 12.174 Å, b = 3.053 Å, c = 9.568 Å, β = 122.11 °
Mg ×2 at 0.7336 0.5000 0.0079; neighbours 5 O at 1.99–2.56 Å
Ti ×2 at 0.0026 0.0000 0.0001; neighbours 6 O at 2.01–2.34 Å
Ga ×2 at 0.9947 0.5000 0.3062; neighbours 4 O at 1.83–1.84 Å
Ga ×2 at 0.2654 0.0000 0.6362; neighbours 6 O at 1.89–2.15 Å
Ga ×2 at 0.7794 0.0000 0.3576; neighbours 6 O at 1.92–2.10 Å
Ga ×2 at 0.0448 0.5000 0.6953; neighbours 4 O at 1.83–1.88 Å
O ×2 at 0.1315 0.0000 0.6950; neighbours 3 Ga at 1.86–1.99 Å, 1 Mg at 2.56 Å
O ×2 at 0.9199 0.5000 0.0806; neighbours 1 Ga at 1.84 Å, 1 Mg at 1.99 Å, 2 Ti at 2.18 Å
O ×2 at 0.1059 0.5000 0.9213; neighbours 1 Ga at 1.88 Å, 2 Mg at 2.02 Å, 2 Ti at 2.34 Å
O ×2 at 0.7020 0.5000 0.2078; neighbours 2 Ga at 1.96 Å, 1 Mg at 2.14 Å, 1 Ti at 2.17 Å
O ×2 at 0.9296 0.0000 0.3403; neighbours 3 Ga at 1.83–1.92 Å
O ×2 at 0.8721 0.5000 0.5336; neighbours 4 Ga at 1.83–2.10 Å
O ×2 at 0.1698 0.5000 0.4523; neighbours 4 Ga at 1.83–2.15 Å
O ×2 at 0.3500 0.5000 0.7658; neighbours 2 Ga at 1.89 Å, 1 Ti at 2.01 Å
Volume 150.6 Å³ per formula unit, formation energy -32.56 eV per formula unit

---

### CsAlSiO4
Space group Pna2_1 (No. 33), 28 atoms in the conventional cell
Cell: a = 8.836 Å, b = 9.392 Å, c = 5.408 Å
Cs ×4 at 0.0006 0.7965 0.4886; neighbours 15 O at 3.06–3.98 Å
Al ×4 at 0.8151 0.5836 0.9997; neighbours 4 O at 1.72–1.75 Å
Si ×4 at 0.6914 0.9159 1.0000; neighbours 4 O at 1.60–1.62 Å
O ×4 at 0.5099 0.9143 0.9997; neighbours 1 Si at 1.60 Å, 1 Al at 1.72 Å, 3 Cs at 3.30–3.59 Å
O ×4 at 0.7550 0.9777 0.7398; neighbours 1 Si at 1.62 Å, 1 Al at 1.75 Å, 4 Cs at 3.07–3.98 Å
O ×4 at 0.7547 0.0160 0.2221; neighbours 1 Si at 1.62 Å, 1 Al at 1.74 Å, 4 Cs at 3.06–3.97 Å
O ×4 at 0.7524 0.7561 0.0431; neighbours 1 Si at 1.61 Å, 1 Al at 1.73 Å, 4 Cs at 3.28–3.77 Å
Volume 112.2 Å³ per formula unit, formation energy -22.33 eV per formula unit

---

### Mg4Si3
Space group P-1 (No. 2), 14 atoms in the conventional cell
Cell: a = 6.114 Å, b = 6.255 Å, c = 8.262 Å, α = 72.25 °, β = 71.88 °, γ = 76.03 °
Mg ×2 at 0.8865 0.4042 0.1996; neighbours 4 Si at 2.67–2.83 Å, 4 Mg at 3.13–3.51 Å
Mg ×2 at 0.2771 0.0082 0.9534; neighbours 5 Si at 2.68–2.83 Å, 5 Mg at 3.03–3.51 Å
Mg ×2 at 0.3009 0.0505 0.3871; neighbours 5 Si at 2.73–2.82 Å, 5 Mg at 3.09–3.37 Å
Mg ×2 at 0.3182 0.5988 0.3005; neighbours 5 Si at 2.67–2.94 Å, 4 Mg at 3.09–3.32 Å
Si ×2 at 0.9701 0.9505 0.2740; neighbours 1 Si at 2.38 Å, 6 Mg at 2.67–2.77 Å
Si ×2 at 0.3678 0.3634 0.0550; neighbours 1 Si at 2.42 Å, 7 Mg at 2.76–2.94 Å
Si ×2 at 0.6792 0.7110 0.3928; neighbours 1 Si at 2.38 Å, 6 Mg at 2.68–2.84 Å
Volume 141.1 Å³ per formula unit, formation energy -0.20 eV per formula unit

---

### Mg3La
Space group Fm-3m (No. 225), 16 atoms in the conventional cell
Cell: a = 7.468 Å
La ×4 at 0.0000 0.0000 0.0000; neighbours 14 Mg at 3.23–3.73 Å
Mg ×4 at 0.0000 0.5000 0.0000; neighbours 8 Mg at 3.23 Å, 6 La at 3.73 Å
Mg ×8 at 0.2500 0.2500 0.2500; neighbours 4 La at 3.23 Å, 4 Mg at 3.23 Å
Volume 104.1 Å³ per formula unit, formation energy -0.64 eV per formula unit

---

### Li3BiSi2O7
Space group Pnma (No. 62), 52 atoms in the conventional cell
Cell: a = 9.493 Å, b = 12.981 Å, c = 4.946 Å
Li ×8 at 0.3176 0.5940 0.0475; neighbours 3 O at 1.88–2.04 Å
Li ×4 at 0.0226 0.7500 0.0322; neighbours 5 O at 2.09–2.18 Å
Si ×8 at 0.3100 0.1399 0.0261; neighbours 4 O at 1.61–1.68 Å
Bi ×4 at 0.0000 0.5000 0.0000; neighbours 6 O at 2.30–2.43 Å
O ×8 at 0.8554 0.6416 0.0655; neighbours 1 Si at 1.63 Å, 2 Li at 2.04–2.13 Å, 1 Bi at 2.32 Å
O ×4 at 0.6192 0.7500 0.0876; neighbours 2 Si at 1.68 Å, 1 Li at 2.09 Å
O ×8 at 0.6235 0.5382 0.1117; neighbours 1 Si at 1.61 Å, 1 Li at 1.97 Å, 1 Bi at 2.30 Å
O ×8 at 0.8410 0.1348 0.1517; neighbours 1 Si at 1.62 Å, 2 Li at 1.88–2.18 Å, 1 Bi at 2.43 Å
Volume 152.4 Å³ per formula unit, formation energy -31.97 eV per formula unit

### Ca2TiWO6
Space group P2_1/c (No. 14), 20 atoms in the conventional cell
Cell: a = 5.401 Å, b = 5.508 Å, c = 9.402 Å, β = 125.00 °
Ca ×4 at 0.2591 0.5451 0.2505; neighbours 10 O at 2.36–3.14 Å
Ti ×2 at 0.5000 0.5000 0.0000; neighbours 6 O at 1.98 Å
W ×2 at 0.0000 0.5000 0.5000; neighbours 6 O at 1.97 Å
O ×4 at 0.7549 0.7904 0.4599; neighbours 1 W at 1.97 Å, 1 Ti at 1.99 Å, 3 Ca at 2.39–2.68 Å
O ×4 at 0.3327 0.7078 0.5395; neighbours 1 W at 1.98 Å, 1 Ti at 1.98 Å, 3 Ca at 2.39–2.66 Å
O ×4 at 0.1733 0.9809 0.2494; neighbours 1 W at 1.97 Å, 1 Ti at 1.98 Å, 4 Ca at 2.36–3.14 Å
Volume 114.5 Å³ per formula unit, formation energy -30.04 eV per formula unit

### Co3MnO8
Space group P6_3mc (No. 186), 24 atoms in the conventional cell
Cell: a = 5.552 Å, c = 8.489 Å
Mn ×2 at 0.3333 0.6667 0.4859; neighbours 6 O at 1.89 Å
Co ×6 at 0.1673 0.8327 0.2093; neighbours 6 O at 1.84–1.88 Å
O ×6 at 0.1658 0.8342 0.6023; neighbours 2 Co at 1.84 Å, 1 Mn at 1.89 Å
O ×6 at 0.0382 0.5191 0.3395; neighbours 2 Co at 1.88 Å, 1 Mn at 1.89 Å
O ×2 at 0.3333 0.6667 0.0971; neighbours 3 Co at 1.86 Å
O ×2 at 0.0000 0.0000 0.3215; neighbours 3 Co at 1.87 Å
Volume 113.3 Å³ per formula unit, formation energy -13.66 eV per formula unit
Same arrangement of atoms: Co3WO8, Co3TiO8, Co3NiO8, Co3FeO8

### ReH22C4N8S4Cl8O3
Space group Pnma (No. 62), 200 atoms in the conventional cell
Cell: a = 17.487 Å, b = 16.552 Å, c = 8.815 Å
Re ×4 at 0.4409 0.2500 0.8510; neighbours 1 O at 2.07 Å, 5 Cl at 2.32–2.36 Å
H ×8 at 0.5292 0.1262 0.4113; neighbours 1 N at 1.02 Å
H ×8 at 0.4361 0.1692 0.4020; neighbours 1 N at 1.02 Å
H ×8 at 0.5471 0.9958 0.3305; neighbours 1 N at 1.02 Å
H ×8 at 0.4714 0.9416 0.2500; neighbours 1 N at 1.01 Å
H ×8 at 0.3146 0.8716 0.8389; neighbours 1 N at 1.02 Å
H ×8 at 0.2988 0.8254 0.0186; neighbours 1 N at 1.02 Å
H ×8 at 0.3460 0.0067 0.8298; neighbours 1 N at 1.01 Å
H ×8 at 0.3634 0.0595 0.9972; neighbours 1 N at 1.01 Å
H ×4 at 0.3596 0.2500 0.1216; neighbours 1 O at 0.99 Å
H ×4 at 0.2975 0.2500 0.9875; neighbours 1 O at 1.00 Å
H ×8 at 0.1847 0.2024 0.0151; neighbours 1 O at 0.98 Å
H ×4 at 0.2737 0.2500 0.6581; neighbours 1 O at 0.97 Å
H ×4 at 0.2018 0.2500 0.7592; neighbours 1 O at 0.98 Å
C ×8 at 0.4469 0.0550 0.3255; neighbours 2 N at 1.31 Å, 1 S at 1.78 Å
C ×8 at 0.3301 0.9425 0.0207; neighbours 2 N at 1.30 Å, 1 S at 1.77 Å
S ×8 at 0.3481 0.0561 0.2782; neighbours 1 C at 1.78 Å, 1 S at 2.03 Å
S ×8 at 0.3287 0.9389 0.2219; neighbours 1 C at 1.77 Å, 1 S at 2.03 Å
N ×8 at 0.4723 0.1214 0.3879; neighbours 2 H at 1.02 Å, 1 C at 1.31 Å
N ×8 at 0.4908 0.9919 0.3026; neighbours 2 H at 1.01 Å, 1 C at 1.31 Å
N ×8 at 0.3111 0.8750 0.9541; neighbours 2 H at 1.02 Å, 1 C at 1.30 Å
N ×8 at 0.3481 0.0078 0.9447; neighbours 2 H at 1.01 Å, 1 C at 1.31 Å
Cl ×8 at 0.3732 0.1503 0.7155; neighbours 1 Re at 2.36 Å
Cl ×8 at 0.4990 0.1480 0.9960; neighbours 1 Re at 2.35 Å
Cl ×4 at 0.5385 0.2500 0.6731; neighbours 1 Re at 2.32 Å
Cl ×8 at 0.1543 0.0815 0.1061
Cl ×4 at 0.3403 0.2500 0.3461
O ×4 at 0.3534 0.2500 0.0099; neighbours 2 H at 0.99 Å, 1 Re at 2.07 Å
O ×4 at 0.2071 0.2500 0.9673; neighbours 2 H at 0.98 Å
O ×4 at 0.2183 0.2500 0.6535; neighbours 2 H at 0.97 Å
Volume 637.9 Å³ per formula unit, formation energy -25.64 eV per formula unit

### Pb3Ga3N5
Space group P-1 (No. 2), 22 atoms in the conventional cell
Cell: a = 5.973 Å, b = 7.433 Å, c = 8.458 Å, α = 103.99 °, β = 100.89 °, γ = 95.24 °
Ga ×2 at 0.8961 0.3108 0.9664; neighbours 4 N at 1.93–1.99 Å
Ga ×2 at 0.7067 0.9910 0.5995; neighbours 4 N at 1.95–2.05 Å
Ga ×2 at 0.1361 0.9008 0.7262; neighbours 4 N at 1.91–2.05 Å
Pb ×2 at 0.7507 0.4739 0.6115; neighbours 2 N at 2.19–2.27 Å
Pb ×2 at 0.6417 0.8481 0.8917; neighbours 4 N at 2.26–2.95 Å
Pb ×2 at 0.7354 0.6872 0.2794; neighbours 3 N at 2.30–2.44 Å
N ×2 at 0.9694 0.1302 0.7733; neighbours 3 Ga at 1.95–2.05 Å, 1 Pb at 2.30 Å
N ×2 at 0.8645 0.7550 0.5695; neighbours 2 Ga at 1.93–2.05 Å, 2 Pb at 2.27–2.34 Å
N ×2 at 0.8244 0.5292 0.8833; neighbours 2 Ga at 1.97 Å, 2 Pb at 2.19–2.69 Å
N ×2 at 0.3865 0.0058 0.6356; neighbours 3 Ga at 1.97–2.00 Å, 2 Pb at 2.44–2.95 Å
N ×2 at 0.2736 0.8346 0.9234; neighbours 2 Ga at 1.91 Å, 2 Pb at 2.26–2.44 Å
Volume 177.1 Å³ per formula unit, formation energy 2.17 eV per formula unit

### Pd2AgBi
Space group Fm-3m (No. 225), 16 atoms in the conventional cell
Cell: a = 6.527 Å
Ag ×4 at 0.0000 0.0000 0.5000; neighbours 8 Pd at 2.83 Å, 6 Bi at 3.26 Å
Bi ×4 at 0.0000 0.5000 0.5000; neighbours 8 Pd at 2.83 Å, 6 Ag at 3.26 Å
Pd ×8 at 0.7500 0.7500 0.2500; neighbours 4 Ag at 2.83 Å, 4 Bi at 2.83 Å, 6 Pd at 3.26 Å
Volume 69.5 Å³ per formula unit, formation energy -0.92 eV per formula unit
Same arrangement of atoms: MgCu2Ga, LiYTl2, ScTc2Re, HfTiOs2

### Li2CoO3
Space group C2/m (No. 12), 24 atoms in the conventional cell
Cell: a = 12.167 Å, b = 2.799 Å, c = 5.754 Å, β = 104.24 °
Li ×4 at 0.8405 0.0000 0.1591; neighbours 6 O at 2.02–2.17 Å
Li ×2 at 0.0000 0.5000 0.5000; neighbours 6 O at 2.01–2.05 Å
Li ×2 at 0.0000 0.5000 0.0000; neighbours 6 O at 2.02 Å
Co ×4 at 0.8372 0.0000 0.6717; neighbours 6 O at 1.77–1.94 Å
O ×4 at 0.8294 0.5000 0.8851; neighbours 2 Co at 1.88 Å, 4 Li at 2.02–2.09 Å
O ×4 at 0.1735 0.5000 0.5606; neighbours 3 Co at 1.92–1.94 Å, 3 Li at 2.05–2.17 Å
O ×4 at 0.0123 0.0000 0.2573; neighbours 1 Co at 1.77 Å, 5 Li at 2.01–2.03 Å
Volume 47.5 Å³ per formula unit, formation energy -10.06 eV per formula unit

### SmAu4Al8Si
Space group I4/mmm (No. 139), 56 atoms in the conventional cell
Cell: a = 5.968 Å, c = 28.510 Å
Sm ×4 at 0.5000 0.0000 0.7500; neighbours 4 Si at 3.22 Å, 6 Au at 3.22–4.13 Å, 8 Al at 3.40 Å, 4 Sm at 4.22 Å
Al ×16 at 0.7496 0.7496 0.6565; neighbours 3 Au at 2.56 Å, 1 Si at 2.57 Å, 5 Al at 2.97–2.99 Å, 2 Sm at 3.40 Å
Al ×16 at 0.7502 0.7502 0.5524; neighbours 4 Au at 2.58 Å, 6 Al at 2.97–2.99 Å
Si ×4 at 0.5000 0.5000 0.7920; neighbours 1 Au at 2.41 Å, 4 Al at 2.57 Å, 4 Sm at 3.22 Å
Au ×4 at 0.5000 0.5000 0.7073; neighbours 1 Si at 2.41 Å, 4 Al at 2.56 Å, 4 Sm at 3.22 Å
Au ×2 at 0.5000 0.5000 0.5000; neighbours 8 Al at 2.59 Å
Au ×8 at 0.5000 0.0000 0.6051; neighbours 8 Al at 2.57–2.59 Å, 1 Sm at 4.13 Å
Au ×2 at 0.5000 0.5000 0.0000; neighbours 8 Al at 2.58 Å
Volume 253.9 Å³ per formula unit, formation energy -7.46 eV per formula unit

### ErLu3
Space group P6_3/mmc (No. 194), 8 atoms in the conventional cell
Cell: a = 7.030 Å, c = 5.529 Å
Er ×2 at 0.3333 0.6667 0.7500; neighbours 12 Lu at 3.43–3.52 Å
Lu ×6 at 0.1662 0.3324 0.2500; neighbours 8 Lu at 3.43–3.53 Å, 4 Er at 3.43–3.52 Å
Volume 118.3 Å³ per formula unit, formation energy 0.03 eV per formula unit
Same arrangement of atoms: Ba3Sm, Eu3In, LiHo3, Fe3S